Relaxed crystal structure (computed, from a machine-learned potential, ±0.03 eV/atom)

TiO2
Space group R-3m (No. 166), 9 atoms in the conventional cell
Cell: a = 2.969 Å, c = 13.316 Å
Ti ×3 at 0.6667 0.3333 0.3333; neighbours 6 O at 1.96 Å
O ×6 at 0.3333 0.6667 0.4047; neighbours 3 Ti at 1.96 Å
Volume 33.9 Å³ per formula unit, formation energy -3.108 eV/atom